## Crystal structures (computed, ±0.05 eV/atom)

Cu2Pb5Bi5S14
Space group Pmc2_1 (No. 26), 52 atoms in the conventional cell
Cell: a = 3.994 Å, b = 14.665 Å, c = 21.006 Å
Cu ×2 at 0.0000 0.5892 0.6825
Cu ×2 at 0.5000 0.9091 0.3166
Bi ×2 at 0.0000 0.6441 0.9778
Bi ×2 at 0.5000 0.8601 0.0289
Bi ×2 at 0.0000 0.2974 0.8383
Bi ×2 at 0.5000 0.2071 0.1573
Bi ×2 at 0.5000 0.3985 0.3124
Pb ×2 at 0.0000 0.6227 0.5209
Pb ×2 at 0.5000 0.8830 0.4733
Pb ×2 at 0.0000 0.8688 0.8379
Pb ×2 at 0.5000 0.6325 0.1628
Pb ×2 at 0.0000 0.0862 0.6895
S ×2 at 0.0000 0.7239 0.7461
S ×2 at 0.5000 0.7683 0.2600
S ×2 at 0.0000 0.5241 0.8834
S ×2 at 0.5000 0.9871 0.1121
S ×2 at 0.0000 0.8038 0.5674
S ×2 at 0.5000 0.6949 0.4368
S ×2 at 0.0000 0.9503 0.9648
S ×2 at 0.5000 0.5478 0.0301
S ×2 at 0.0000 0.1259 0.8709
S ×2 at 0.5000 0.3790 0.1307
S ×2 at 0.0000 0.2350 0.6020
S ×2 at 0.5000 0.2657 0.3957
S ×2 at 0.0000 0.4533 0.7329
S ×2 at 0.5000 0.0464 0.2690
Volume 615.1 Å³ per formula unit, formation energy −0.340 eV/atom

Cu2Pb6Bi8S19
Space group C2/m (No. 12), 70 atoms in the conventional cell
Cell: a = 27.684 Å, b = 4.010 Å, c = 20.734 Å, β = 131.37 °
Cu ×4 at 0.9481 0.5000 0.4132
Bi ×4 at 0.8559 0.0000 0.4596
Bi ×4 at 0.3342 0.5000 0.0362
Bi ×4 at 0.8023 0.0000 0.2122
Bi ×4 at 0.6741 0.0000 0.3950
Pb ×4 at 0.4652 0.0000 0.2747
Pb ×4 at 0.5107 0.0000 0.9106
Pb ×4 at 0.3541 0.5000 0.8443
S ×4 at 0.7845 0.5000 0.2836
S ×4 at 0.6747 0.0000 0.8705
S ×4 at 0.4257 0.5000 0.3404
S ×4 at 0.6567 0.0000 0.0467
S ×4 at 0.7623 0.5000 0.4334
S ×4 at 0.6247 0.0000 0.2243
S ×4 at 0.5619 0.0000 0.4867
S ×4 at 0.5960 0.5000 0.3801
S ×4 at 0.4576 0.5000 0.1645
S ×2 at 0.5000 0.5000 0.0000
Volume 863.6 Å³ per formula unit, formation energy −0.362 eV/atom

Cu4PbBi5S11
Space group C2/m (No. 12), 84 atoms in the conventional cell
Cell: a = 17.351 Å, b = 3.887 Å, c = 27.106 Å, β = 91.73 °
Cu ×4 at 0.1245 0.5000 0.9224
Cu ×4 at 0.1877 0.5000 0.2884
Cu ×4 at 0.1997 0.0000 0.5241
Cu ×4 at 0.0041 0.5000 0.2659
Bi ×4 at 0.1832 0.5000 0.0528
Bi ×4 at 0.0560 0.0000 0.1567
Bi ×4 at 0.3248 0.5000 0.2057
Bi ×4 at 0.1355 0.5000 0.6505
Bi ×4 at 0.3710 0.5000 0.6009
Pb ×2 at 0.5000 0.0000 0.5000
Pb ×2 at 0.0000 0.0000 0.0000
S ×4 at 0.1548 0.0000 0.9665
S ×4 at 0.0125 0.0000 0.5713
S ×4 at 0.0672 0.0000 0.7268
S ×4 at 0.2418 0.5000 0.7195
S ×4 at 0.4012 0.0000 0.1597
S ×4 at 0.4672 0.0000 0.9252
S ×4 at 0.2151 0.0000 0.6074
S ×4 at 0.3454 0.0000 0.5130
S ×4 at 0.4163 0.0000 0.6612
S ×4 at 0.3914 0.0000 0.7850
S ×4 at 0.1999 0.0000 0.1217
Volume 456.8 Å³ per formula unit, formation energy −0.302 eV/atom

CuPbBiS3
Space group Pnma (No. 62), 24 atoms in the conventional cell
Cell: a = 11.588 Å, b = 4.013 Å, c = 11.282 Å
Cu ×4 at 0.2666 0.2500 0.2892
Bi ×4 at 0.4816 0.2500 0.8181
Pb ×4 at 0.3359 0.7500 0.5089
S ×4 at 0.3786 0.7500 0.9429
S ×4 at 0.2860 0.2500 0.6980
S ×4 at 0.0459 0.7500 0.8610
Volume 131.2 Å³ per formula unit, formation energy −0.374 eV/atom

Cu2Pb2Bi8S15
Space group Pnma (No. 62), 108 atoms in the conventional cell
Cell: a = 11.438 Å, b = 3.980 Å, c = 55.664 Å
Cu ×4 at 0.2202 0.2500 0.1423
Cu ×4 at 0.2809 0.7500 0.8432
Bi ×4 at 0.0071 0.2500 0.4351
Bi ×4 at 0.9921 0.7500 0.7659
Bi ×4 at 0.9750 0.7500 0.3627
Bi ×4 at 0.0278 0.2500 0.8376
Bi ×4 at 0.0213 0.2500 0.0337
Bi ×4 at 0.6441 0.7500 0.2077
Bi ×4 at 0.8439 0.2500 0.5078
Bi ×4 at 0.3532 0.2500 0.5927
Pb ×4 at 0.3195 0.2500 0.4007
Pb ×4 at 0.6830 0.7500 0.8004
S ×4 at 0.2746 0.7500 0.1607
S ×4 at 0.9621 0.7500 0.6751
S ×4 at 0.7044 0.2500 0.2394
S ×4 at 0.9416 0.7500 0.2720
S ×4 at 0.7263 0.2500 0.6383
S ×4 at 0.2119 0.2500 0.0616
S ×4 at 0.2075 0.2500 0.4601
S ×4 at 0.8709 0.2500 0.9893
S ×4 at 0.8885 0.2500 0.7898
S ×4 at 0.6285 0.7500 0.8880
S ×4 at 0.1097 0.7500 0.4112
S ×4 at 0.6321 0.7500 0.6877
S ×4 at 0.4464 0.7500 0.4286
S ×4 at 0.4469 0.7500 0.0253
S ×4 at 0.4633 0.7500 0.6250
Volume 633.6 Å³ per formula unit, formation energy −0.334 eV/atom

Pr5CuBi3
Space group P6_3/mcm (No. 193), 18 atoms in the conventional cell
Cell: a = 9.525 Å, c = 6.498 Å
Pr ×4 at 0.3333 0.6667 0.5000
Pr ×6 at 0.7389 0.0000 0.2500
Cu ×2 at 0.0000 0.0000 0.5000
Bi ×6 at 0.3830 0.0000 0.2500
Volume 255.3 Å³ per formula unit, formation energy −0.906 eV/atom